Crystal structures (computed, machine-learned potential, ±0.04 eV per atom)

### MgYTh9O20
Space group P1 (No. 1), 31 atoms in the conventional cell
Cell: a = 6.860 Å, b = 7.907 Å, c = 8.834 Å, α = 102.80 °, β = 97.28 °, γ = 106.42 °
Y ×1 at 0.9459 0.9510 0.9818; neighbours 8 O at 2.20–2.80 Å
Th ×1 at 0.8029 0.6047 0.5975; neighbours 8 O at 2.33–2.44 Å
Th ×1 at 0.0010 0.5085 0.9998; neighbours 8 O at 2.33–2.52 Å
Th ×1 at 0.6245 0.1991 0.2052; neighbours 8 O at 2.36–2.52 Å
Th ×1 at 0.8059 0.1017 0.6050; neighbours 8 O at 2.40–2.46 Å
Th ×1 at 0.3930 0.8097 0.8024; neighbours 8 O at 2.36–2.50 Å
Th ×1 at 0.5934 0.6938 0.1995; neighbours 8 O at 2.39–2.49 Å
Th ×1 at 0.2082 0.4128 0.4117; neighbours 8 O at 2.34–2.49 Å
Th ×1 at 0.4100 0.3068 0.7945; neighbours 8 O at 2.37–2.50 Å
Th ×1 at 0.2022 0.9102 0.3960; neighbours 8 O at 2.33–2.49 Å
Mg ×1 at 0.2382 0.2656 0.0799; neighbours 4 O at 2.01–2.08 Å
O ×1 at 0.8603 0.3296 0.4517; neighbours 4 Th at 2.36–2.46 Å
O ×1 at 0.6422 0.9223 0.0491; neighbours 1 Y at 2.20 Å, 3 Th at 2.36–2.44 Å
O ×1 at 0.8564 0.8320 0.4519; neighbours 4 Th at 2.40–2.49 Å
O ×1 at 0.9426 0.7753 0.1482; neighbours 1 Y at 2.23 Å, 3 Th at 2.39–2.45 Å
O ×1 at 0.4530 0.5292 0.6504; neighbours 4 Th at 2.34–2.50 Å
O ×1 at 0.6652 0.4257 0.0491; neighbours 4 Th at 2.33–2.48 Å
O ×1 at 0.7558 0.3775 0.7485; neighbours 4 Th at 2.39–2.44 Å
O ×1 at 0.2629 0.1350 0.2502; neighbours 1 Mg at 2.02 Å, 3 Th at 2.39–2.49 Å, 1 Y at 2.80 Å
O ×1 at 0.9653 0.2681 0.1495; neighbours 1 Mg at 2.05 Å, 3 Th at 2.39–2.52 Å, 1 Y at 2.57 Å
O ×1 at 0.0419 0.7251 0.8483; neighbours 1 Y at 2.22 Å, 3 Th at 2.38–2.42 Å
O ×1 at 0.4523 0.0336 0.6495; neighbours 4 Th at 2.37–2.45 Å
O ×1 at 0.5595 0.9801 0.3531; neighbours 4 Th at 2.37–2.46 Å
O ×1 at 0.7391 0.8725 0.7470; neighbours 1 Y at 2.21 Å, 3 Th at 2.40–2.42 Å
O ×1 at 0.3509 0.5851 0.9428; neighbours 4 Th at 2.36–2.47 Å
O ×1 at 0.2474 0.6407 0.2573; neighbours 4 Th at 2.33–2.47 Å
O ×1 at 0.0566 0.2220 0.8591; neighbours 1 Mg at 2.08 Å, 3 Th at 2.46–2.50 Å, 1 Y at 2.58 Å
O ×1 at 0.5631 0.4817 0.3580; neighbours 4 Th at 2.33–2.52 Å
O ×1 at 0.1546 0.1839 0.5535; neighbours 4 Th at 2.39–2.43 Å
O ×1 at 0.3525 0.0844 0.9559; neighbours 1 Mg at 2.01 Å, 3 Th at 2.40–2.50 Å, 1 Y at 2.75 Å
O ×1 at 0.1532 0.6826 0.5538; neighbours 4 Th at 2.38–2.49 Å
Volume 438.9 Å³ per formula unit, formation energy -123.39 eV per formula unit

---

### MgYTh9O20
Space group P1 (No. 1), 31 atoms in the conventional cell
Cell: a = 6.829 Å, b = 7.960 Å, c = 8.855 Å, α = 103.07 °, β = 97.39 °, γ = 106.94 °
Y ×1 at 0.9892 0.0007 0.0012; neighbours 8 O at 2.28–2.54 Å
Th ×1 at 0.7931 0.6108 0.6311; neighbours 8 O at 2.26–2.64 Å
Th ×1 at 0.9984 0.5013 0.0043; neighbours 8 O at 2.41–2.49 Å
Th ×1 at 0.5720 0.1656 0.1866; neighbours 8 O at 2.27–2.63 Å
Th ×1 at 0.7947 0.1005 0.6032; neighbours 8 O at 2.38–2.47 Å
Th ×1 at 0.3886 0.7970 0.7985; neighbours 8 O at 2.37–2.51 Å
Th ×1 at 0.6011 0.6999 0.1975; neighbours 8 O at 2.38–2.55 Å
Th ×1 at 0.2214 0.3852 0.4044; neighbours 8 O at 2.28–2.54 Å
Th ×1 at 0.3877 0.2925 0.8072; neighbours 8 O at 2.38–2.50 Å
Th ×1 at 0.1886 0.8932 0.3959; neighbours 8 O at 2.42–2.49 Å
Mg ×1 at 0.8816 0.5064 0.3274; neighbours 4 O at 2.03–2.19 Å
O ×1 at 0.8520 0.3218 0.4545; neighbours 1 Mg at 2.03 Å, 4 Th at 2.40–2.64 Å
O ×1 at 0.6367 0.9189 0.0462; neighbours 3 Th at 2.27–2.41 Å, 1 Y at 2.41 Å
O ×1 at 0.8411 0.8291 0.4594; neighbours 4 Th at 2.38–2.54 Å
O ×1 at 0.9487 0.7896 0.1406; neighbours 1 Y at 2.28 Å, 3 Th at 2.43–2.48 Å
O ×1 at 0.4424 0.5237 0.6541; neighbours 4 Th at 2.33–2.50 Å
O ×1 at 0.6360 0.4144 0.0523; neighbours 4 Th at 2.38–2.49 Å
O ×1 at 0.7398 0.3757 0.7570; neighbours 4 Th at 2.35–2.46 Å
O ×1 at 0.2447 0.1230 0.2495; neighbours 3 Th at 2.28–2.44 Å, 1 Y at 2.43 Å
O ×1 at 0.9397 0.2858 0.1664; neighbours 1 Mg at 2.17 Å, 3 Th at 2.45 Å, 1 Y at 2.54 Å
O ×1 at 0.0473 0.7232 0.8532; neighbours 3 Th at 2.26–2.42 Å, 1 Y at 2.47 Å
O ×1 at 0.4419 0.0173 0.6495; neighbours 4 Th at 2.40–2.47 Å
O ×1 at 0.5400 0.9691 0.3475; neighbours 4 Th at 2.33–2.47 Å
O ×1 at 0.7430 0.8756 0.7580; neighbours 3 Th at 2.30–2.47 Å, 1 Y at 2.36 Å
O ×1 at 0.3449 0.5725 0.9501; neighbours 4 Th at 2.41–2.44 Å
O ×1 at 0.2605 0.6160 0.2544; neighbours 4 Th at 2.38–2.49 Å
O ×1 at 0.0405 0.2265 0.8539; neighbours 3 Th at 2.39–2.41 Å, 1 Y at 2.42 Å
O ×1 at 0.5716 0.4682 0.3574; neighbours 1 Mg at 2.11 Å, 4 Th at 2.41–2.55 Å
O ×1 at 0.1511 0.1705 0.5518; neighbours 4 Th at 2.36–2.46 Å
O ×1 at 0.3341 0.0658 0.9469; neighbours 3 Th at 2.32–2.40 Å, 1 Y at 2.40 Å
O ×1 at 0.1274 0.6599 0.5398; neighbours 1 Mg at 2.19 Å, 4 Th at 2.45–2.54 Å
Volume 438.6 Å³ per formula unit, formation energy -122.56 eV per formula unit

---

### MgYTh9O20
Space group P1 (No. 1), 31 atoms in the conventional cell
Cell: a = 6.863 Å, b = 7.925 Å, c = 8.849 Å, α = 103.12 °, β = 97.06 °, γ = 107.06 °
Y ×1 at 0.0453 0.9825 0.0194; neighbours 8 O at 2.19–2.75 Å
Th ×1 at 0.7921 0.6082 0.6020; neighbours 8 O at 2.33–2.49 Å
Th ×1 at 0.9992 0.5060 0.9996; neighbours 8 O at 2.38–2.49 Å
Th ×1 at 0.5964 0.2097 0.2075; neighbours 8 O at 2.36–2.54 Å
Th ×1 at 0.7989 0.1053 0.5906; neighbours 8 O at 2.37–2.50 Å
Th ×1 at 0.3842 0.7868 0.7922; neighbours 8 O at 2.34–2.51 Å
Th ×1 at 0.6001 0.7073 0.1957; neighbours 8 O at 2.33–2.48 Å
Th ×1 at 0.1948 0.3999 0.3950; neighbours 8 O at 2.40–2.45 Å
Th ×1 at 0.3994 0.2946 0.8026; neighbours 8 O at 2.41–2.49 Å
Th ×1 at 0.1971 0.9007 0.4022; neighbours 8 O at 2.33–2.45 Å
Mg ×1 at 0.7635 0.1103 0.9200; neighbours 4 O at 2.02–2.08 Å
O ×1 at 0.8473 0.3288 0.4456; neighbours 4 Th at 2.36–2.49 Å
O ×1 at 0.6568 0.9290 0.0432; neighbours 1 Mg at 2.02 Å, 3 Th at 2.42–2.54 Å, 1 Y at 2.62 Å
O ×1 at 0.8459 0.8305 0.4476; neighbours 4 Th at 2.39–2.44 Å
O ×1 at 0.9568 0.7758 0.1531; neighbours 1 Y at 2.22 Å, 3 Th at 2.38–2.44 Å
O ×1 at 0.4406 0.5246 0.6473; neighbours 4 Th at 2.34–2.49 Å
O ×1 at 0.6456 0.4392 0.0562; neighbours 4 Th at 2.33–2.47 Å
O ×1 at 0.7477 0.3868 0.7410; neighbours 4 Th at 2.33–2.49 Å
O ×1 at 0.2539 0.1275 0.2556; neighbours 1 Y at 2.22 Å, 3 Th at 2.37–2.42 Å
O ×1 at 0.9440 0.2679 0.1419; neighbours 1 Mg at 2.08 Å, 3 Th at 2.45 Å, 1 Y at 2.60 Å
O ×1 at 0.0496 0.7255 0.8510; neighbours 1 Y at 2.24 Å, 3 Th at 2.35–2.45 Å
O ×1 at 0.4380 0.0208 0.6424; neighbours 4 Th at 2.33–2.50 Å
O ×1 at 0.5490 0.9797 0.3468; neighbours 4 Th at 2.39–2.45 Å
O ×1 at 0.7426 0.8813 0.7501; neighbours 1 Mg at 2.03 Å, 3 Th at 2.40–2.48 Å, 1 Y at 2.75 Å
O ×1 at 0.3440 0.5745 0.9472; neighbours 4 Th at 2.38–2.46 Å
O ×1 at 0.2488 0.6258 0.2487; neighbours 4 Th at 2.41–2.44 Å
O ×1 at 0.0396 0.2175 0.8517; neighbours 1 Mg at 2.06 Å, 3 Th at 2.47 Å, 1 Y at 2.64 Å
O ×1 at 0.5467 0.4803 0.3520; neighbours 4 Th at 2.38–2.48 Å
O ×1 at 0.1450 0.1782 0.5496; neighbours 4 Th at 2.37–2.46 Å
O ×1 at 0.3498 0.0718 0.9548; neighbours 1 Y at 2.19 Å, 3 Th at 2.43–2.48 Å
O ×1 at 0.1406 0.6734 0.5477; neighbours 4 Th at 2.37–2.43 Å
Volume 438.8 Å³ per formula unit, formation energy -123.26 eV per formula unit

---

### Mg3TiO4
Space group Pm-3m (No. 221), 8 atoms in the conventional cell
Cell: a = 4.258 Å
Mg ×3 at 0.0000 0.5000 0.5000; neighbours 6 O at 2.13 Å
Ti ×1 at 0.0000 0.0000 0.0000; neighbours 6 O at 2.13 Å
O ×3 at 0.5000 0.0000 0.0000; neighbours 4 Mg at 2.13 Å, 2 Ti at 2.13 Å
O ×1 at 0.5000 0.5000 0.5000; neighbours 6 Mg at 2.13 Å
Volume 77.2 Å³ per formula unit, formation energy -22.80 eV per formula unit
Same arrangement of atoms: Mg3HfO4, Mg3ZnO4, Mg3MnO4, Mg3BiO4

---

### MgTi2O5
Space group Cmcm (No. 63), 32 atoms in the conventional cell
Cell: a = 3.704 Å, b = 9.961 Å, c = 11.280 Å
Mg ×4 at 0.5000 0.3935 0.7500; neighbours 6 O at 1.99–2.34 Å
Ti ×8 at 0.0000 0.2022 0.5980; neighbours 5 O at 1.67–2.01 Å
O ×4 at 0.5000 0.2002 0.2500; neighbours 2 Ti at 1.97 Å, 2 Mg at 2.07 Å
O ×8 at 0.0000 0.2383 0.0778; neighbours 3 Ti at 1.96–2.01 Å, 1 Mg at 2.34 Å
O ×8 at 0.0000 0.0381 0.6286; neighbours 1 Ti at 1.67 Å, 1 Mg at 1.99 Å
Volume 104.0 Å³ per formula unit, formation energy -25.38 eV per formula unit

---

### MgTi4O8
Space group C2/m (No. 12), 26 atoms in the conventional cell
Cell: a = 11.714 Å, b = 3.855 Å, c = 6.426 Å, β = 105.70 °
Mg ×2 at 0.5000 0.0000 0.5000; neighbours 6 O at 2.34–2.40 Å
Ti ×4 at 0.7132 0.5000 0.7901; neighbours 6 O at 1.83–2.24 Å, 2 Ti at 2.86 Å
Ti ×4 at 0.8962 0.0000 0.8054; neighbours 6 O at 1.91–2.05 Å, 2 Ti at 2.86 Å
O ×4 at 0.9344 0.0000 0.1176; neighbours 3 Ti at 1.91–1.97 Å
O ×4 at 0.8809 0.5000 0.7515; neighbours 3 Ti at 1.96–2.05 Å, 1 Mg at 2.40 Å
O ×4 at 0.8850 0.0000 0.4843; neighbours 2 Ti at 1.83–2.03 Å, 2 Mg at 2.34 Å
O ×4 at 0.7711 0.5000 0.1524; neighbours 4 Ti at 1.96–2.24 Å
Volume 139.7 Å³ per formula unit, formation energy -40.07 eV per formula unit

---

### MgTi2O4
Space group Imm2 (No. 44), 14 atoms in the conventional cell
Cell: a = 3.999 Å, b = 4.138 Å, c = 8.560 Å
Mg ×2 at 0.5000 0.5000 0.2733; neighbours 6 O at 2.01–2.27 Å
Ti ×2 at 0.0000 0.0000 0.2384; neighbours 6 O at 1.95–2.31 Å, 2 Ti at 2.81 Å
Ti ×2 at 0.0000 0.5000 0.0164; neighbours 6 O at 2.00–2.07 Å, 2 Ti at 2.81 Å
O ×2 at 0.5000 0.5000 0.0079; neighbours 3 Ti at 2.00–2.31 Å, 1 Mg at 2.27 Å
O ×2 at 0.5000 0.0000 0.2748; neighbours 3 Ti at 2.02–2.07 Å, 2 Mg at 2.07 Å
O ×2 at 0.0000 0.0000 0.0101; neighbours 3 Ti at 1.95–2.07 Å, 1 Mg at 2.03 Å
O ×2 at 0.0000 0.5000 0.2505; neighbours 3 Ti at 2.00–2.07 Å, 2 Mg at 2.01 Å
Volume 70.8 Å³ per formula unit, formation energy -21.05 eV per formula unit

---

### MgTi4O6
Space group Cmcm (No. 63), 44 atoms in the conventional cell
Cell: a = 2.926 Å, b = 9.743 Å, c = 14.888 Å
Mg ×4 at 0.0000 0.1567 0.2500; neighbours 8 O at 2.08–2.54 Å
Ti ×8 at 0.0000 0.3505 0.5401; neighbours 6 O at 2.03–2.17 Å, 3 Ti at 2.72–2.81 Å
Ti ×8 at 0.5000 0.4011 0.1320; neighbours 6 O at 1.97–2.19 Å, 1 Ti at 2.81 Å
O ×4 at 0.0000 0.0000 0.0000; neighbours 6 Ti at 2.15–2.19 Å
O ×8 at 0.5000 0.0443 0.3382; neighbours 3 Ti at 2.07 Å, 2 Mg at 2.25 Å
O ×8 at 0.0000 0.2674 0.4047; neighbours 5 Ti at 2.03–2.17 Å, 1 Mg at 2.54 Å
O ×4 at 0.5000 0.3089 0.2500; neighbours 2 Ti at 1.97 Å, 2 Mg at 2.08 Å
Volume 106.1 Å³ per formula unit, formation energy -31.98 eV per formula unit

Crystal structures (±3 kJ/mol per atom)

MgTi4O8
Space group Imm2 (No. 44), 26 atoms in the conventional cell
Cell: a = 5.834 Å, b = 6.392 Å, c = 8.130 Å
Mg ×2 at 0.0000 0.5000 0.3357; neighbours 4 O at 1.91–2.01 Å
Ti ×2 at 0.5000 0.5000 0.6171; neighbours 6 O at 1.80–2.17 Å
Ti ×2 at 0.0000 0.5000 0.6687; neighbours 6 O at 1.99–2.12 Å
Ti ×4 at 0.7336 0.5000 0.0458; neighbours 5 O at 1.81–2.09 Å, 1 Ti at 2.73 Å
O ×4 at 0.7357 0.5000 0.8229; neighbours 3 Ti at 1.81–2.17 Å
O ×4 at 0.5000 0.6975 0.1127; neighbours 3 Ti at 1.94–1.99 Å
O ×4 at 0.0000 0.6849 0.1364; neighbours 1 Mg at 2.01 Å, 3 Ti at 2.02–2.09 Å
O ×4 at 0.2554 0.5000 0.4829; neighbours 2 Ti at 1.80–2.12 Å, 1 Mg at 1.91 Å
Volume 151.6 Å³ per formula unit, formation energy -3798 kJ/mol

---

MgTi2O4
Space group Fd-3m (No. 227), 56 atoms in the conventional cell, origin choice 2
Cell: a = 8.477 Å
Mg ×8 at 0.6250 0.6250 0.6250; neighbours 4 O at 1.97 Å
Ti ×16 at 0.7500 0.7500 0.0000; neighbours 6 O at 2.05 Å
O ×32 at 0.7411 0.0089 0.5089; neighbours 1 Mg at 1.97 Å, 3 Ti at 2.05 Å
Volume 76.1 Å³ per formula unit, formation energy -2101 kJ/mol

---

Mg2TiO4
Space group P1 (No. 1), 84 atoms in the conventional cell
Cell: a = 5.957 Å, b = 10.277 Å, c = 14.562 Å, α = 90.32 °, β = 90.04 °, γ = 90.05 °
Mg: neighbours 4 to 6 O at 1.95–2.11 Å
Ti: neighbours 6 O at 1.88–2.08 Å
O: neighbours 1 to 2 Ti at 1.88–2.08 Å, 2 to 3 Mg at 1.95–2.11 Å
Volume 74.3 Å³ per formula unit, formation energy -2172 kJ/mol